Mixtures of solids and their lowest-energy products at 0 K (computed, from a machine-learned potential)

BaS + Sr -> Ba + SrS   -6 ± 10 kJ/mol
2 IrF4 + GeF2 -> GeF4 + 2 IrF3   -358 ± 9 kJ/mol
Yb2O3 + 3 Ca -> 2 Yb + 3 CaO   -120 ± 15 kJ/mol
ErCl3 + YCl3: no products of lower energy found
HoF3 + TaF5: no products of lower energy found
3 NiO + 2 Ga -> 3 Ni + Ga2O3   -387 ± 15 kJ/mol
3 ZnCl2 + 2 La -> 3 Zn + 2 LaCl3   -891 ± 20 kJ/mol
Ga2Se3 + FeSe -> Ga2FeSe4   -22 ± 20 kJ/mol

---

Ba3E2P4S16 in Pbcn (No. 60): E = Gd, Tb, Dy, Ho and Er (±3 kJ/mol per atom)

Ba3Gd2P4S16: a 19.041 Å; b 10.250 Å; c 12.622 Å; volume per formula unit 615.9 Å³; E–S distance 2.75 Å; energy of formation -3364 kJ/mol. Ba3Tb2P4S16: a 19.024 Å; b 10.236 Å; c 12.596 Å; volume per formula unit 613.2 Å³; E–S distance 2.74 Å; energy of formation -3371 kJ/mol. Ba3Dy2P4S16: a 19.015 Å; b 10.225 Å; c 12.578 Å; volume per formula unit 611.4 Å³; E–S distance 2.73 Å; energy of formation -3383 kJ/mol. Ba3Ho2P4S16: a 19.001 Å; b 10.215 Å; c 12.558 Å; volume per formula unit 609.4 Å³; E–S distance 2.72 Å; energy of formation -3380 kJ/mol. Ba3Er2P4S16: a 18.989 Å; b 10.207 Å; c 12.542 Å; volume per formula unit 607.7 Å³; E–S distance 2.72 Å; energy of formation -3378 kJ/mol.

---

Numbers of S neighbours of Ba, 550 sites with S alone

neighbours,share
8,39%
9,25%
10,11%
7,9%
12,9%
11,4%
6,3%

---

Mixtures of solids and their lowest-energy products at 0 K

BaS + PbS: no products of lower energy found

LaCl3 + Pb: no products of lower energy found

KF + Li → K + LiF
Formation energies (kcal/mol): KF -136; Li 0; K 0; LiF -148.
ΔE = 1×(0) + 1×(-148) − 1×(-136) − 1×(0) = -12 ± 1.4 kcal/mol

SnI2 + AgI: no products of lower energy found

PrN + Mg3N2: no products of lower energy found

2 PtS2 + 3 Sn → SnS2 + 2 SnPtS
Formation energies (kcal/mol): PtS2 -25.6; Sn 0.0; SnS2 -35.6; SnPtS -44.3.
ΔE = 1×(-35.6) + 2×(-44.3) − 2×(-25.6) − 3×(0.0) ≈ -73 ± 7 kcal/mol

---

Reactions of solids, 0 K

BaS + TiS2 = BaTiS3   -41 ± 11 kJ/mol
PBr3 + BBr3 = BPBr6   -26 ± 6 kJ/mol
3 CsCl + 2 CrCl3 = Cs3Cr2Cl9   -134 ± 10 kJ/mol
3 MoO2 + 2 CoO = Co2Mo3O8   -76 ± 20 kJ/mol
SiO2 + CeO2 = CeSiO4   13 ± 10 kJ/mol
Li3N + GaN = Li3GaN2   -78 ± 20 kJ/mol
ThF4 + 5 KF = K5ThF9   -99 ± 10 kJ/mol
2 Tl2S + 5 SnS2 = Tl4Sn5S12   -35 ± 50 kJ/mol
7 TlI + 3 BiI3 = Tl7Bi3I16   -22 ± 18 kJ/mol
Cs2S + 3 Ga2S3 = 2 CsGa3S5   -274 ± 40 kJ/mol

---

3 BaS + 2 LaCl3 ⟶ 3 BaCl2 + La2S3
Formation energies (kcal/mol): BaS -113.1; LaCl3 -257.1; BaCl2 -206.8; La2S3 -287.1.
ΔE = 3×(-206.8) + 1×(-287.1) − 3×(-113.1) − 2×(-257.1) ≈ -54 ± 7 kcal/mol

2 MgBr2 + ZrTe2 ⟶ 2 MgTe + ZrBr4
Formation energies (kcal/mol): MgBr2 -122.4; ZrTe2 -71.0; MgTe -49.6; ZrBr4 -166.6.
ΔE = 2×(-49.6) + 1×(-166.6) − 2×(-122.4) − 1×(-71.0) ≈ 50 ± 6 kcal/mol

3 BeS + Mg3N2 ⟶ Be3N2 + 3 MgS
Formation energies (kcal/mol): BeS -62; Mg3N2 -105; Be3N2 -144; MgS -81.
ΔE = 1×(-144) + 3×(-81) − 3×(-62) − 1×(-105) = -96 ± 9 kcal/mol

2 KI + Ag2Se ⟶ K2Se + 2 AgI
Formation energies (kcal/mol): KI -79; Ag2Se -10; K2Se -89; AgI -15.
ΔE = 1×(-89) + 2×(-15) − 2×(-79) − 1×(-10) = 49 ± 5 kcal/mol

Li2Se + Ag2O ⟶ Li2O + Ag2Se
Formation energies (kcal/mol): Li2Se -101; Ag2O -8; Li2O -144; Ag2Se -10.
ΔE = 1×(-144) + 1×(-10) − 1×(-101) − 1×(-8) = -45 ± 4 kcal/mol

3 BaCl2 + Ga2Te3 ⟶ 3 BaTe + 2 GaCl3
Formation energies (kcal/mol): BaCl2 -207; Ga2Te3 -47; BaTe -97; GaCl3 -125.
ΔE = 3×(-97) + 2×(-125) − 3×(-207) − 1×(-47) = 127 ± 10 kcal/mol

3 CaBr2 + 2 YF3 ⟶ 3 CaF2 + 2 YBr3
Formation energies (kcal/mol): CaBr2 -160.6; YF3 -414.5; CaF2 -294.6; YBr3 -199.3.
ΔE = 3×(-294.6) + 2×(-199.3) − 3×(-160.6) − 2×(-414.5) ≈ 28 ± 3 kcal/mol

2 Li2O + HfBr4 ⟶ 4 LiBr + HfO2
Formation energies (kcal/mol): Li2O -143.6; HfBr4 -169.4; LiBr -82.4; HfO2 -268.2.
ΔE = 4×(-82.4) + 1×(-268.2) − 2×(-143.6) − 1×(-169.4) ≈ -141 ± 4 kcal/mol

2 BeCl2 + HfBr4 ⟶ 2 BeBr2 + HfCl4
Formation energies (kcal/mol): BeCl2 -119.7; HfBr4 -169.4; BeBr2 -84.7; HfCl4 -239.8.
ΔE = 2×(-84.7) + 1×(-239.8) − 2×(-119.7) − 1×(-169.4) ≈ 0 ± 1.8 kcal/mol

3 KF + LuBr3 ⟶ 3 KBr + LuF3
Formation energies (kcal/mol): KF -135.8; LuBr3 -183.6; KBr -92.5; LuF3 -402.3.
ΔE = 3×(-92.5) + 1×(-402.3) − 3×(-135.8) − 1×(-183.6) ≈ -89 ± 1.7 kcal/mol